## Crystal structure (calculated, machine-learned potential, ±3 kJ/mol per atom)

### WO3
Space group P1 (No. 1), 28 atoms in the conventional cell
Cell: a = 7.360 Å, b = 7.645 Å, c = 7.866 Å, α = 100.36 °, β = 90.41 °, γ = 90.84 °
W ×1 at 0.7167 0.2045 0.1882; neighbours 6 O at 1.76–2.14 Å
W ×1 at 0.4929 0.5511 0.5004; neighbours 6 O at 1.74–2.46 Å
W ×1 at 0.0167 0.4358 0.9228; neighbours 5 O at 1.69–1.98 Å
W ×1 at 0.7814 0.8048 0.8405; neighbours 6 O at 1.77–2.13 Å
W ×1 at 0.2745 0.8215 0.8456; neighbours 6 O at 1.76–2.13 Å
W ×1 at 0.5194 0.0410 0.5372; neighbours 6 O at 1.74–2.30 Å
W ×1 at 0.2246 0.1842 0.2237; neighbours 6 O at 1.77–2.15 Å
O ×1 at 0.6743 0.3997 0.3470; neighbours 2 W at 1.80–2.04 Å
O ×1 at 0.7955 0.9789 0.0243; neighbours 2 W at 1.78–2.05 Å
O ×1 at 0.6786 0.9650 0.6853; neighbours 2 W at 1.82–2.03 Å
O ×1 at 0.6772 0.0482 0.3575; neighbours 2 W at 1.84–1.96 Å
O ×1 at 0.4912 0.1725 0.1118; neighbours 2 W at 1.76–2.15 Å
O ×1 at 0.5070 0.2690 0.6073; neighbours 2 W at 1.74–2.46 Å
O ×1 at 0.0114 0.3438 0.7105; neighbours 1 W at 1.69 Å
O ×1 at 0.9916 0.1930 0.2764; neighbours 2 W at 1.77–2.14 Å
O ×1 at 0.3180 0.3920 0.3461; neighbours 2 W at 1.83–2.00 Å
O ×1 at 0.8195 0.3180 0.0260; neighbours 2 W at 1.83–1.95 Å
O ×1 at 0.1743 0.3069 0.0263; neighbours 2 W at 1.81–1.99 Å
O ×1 at 0.8307 0.6224 0.9538; neighbours 2 W at 1.82–1.98 Å
O ×1 at 0.1769 0.6266 0.9451; neighbours 2 W at 1.85–1.93 Å
O ×1 at 0.6765 0.6142 0.6539; neighbours 2 W at 1.81–2.01 Å
O ×1 at 0.0013 0.8174 0.7534; neighbours 2 W at 1.77–2.13 Å
O ×1 at 0.5021 0.7996 0.9083; neighbours 2 W at 1.76–2.13 Å
O ×1 at 0.4965 0.7452 0.4133; neighbours 2 W at 1.74–2.30 Å
O ×1 at 0.3247 0.9617 0.6850; neighbours 2 W at 1.83–2.01 Å
O ×1 at 0.3135 0.0455 0.3685; neighbours 2 W at 1.81–2.01 Å
O ×1 at 0.2008 0.9791 0.0313; neighbours 2 W at 1.81–1.98 Å
O ×1 at 0.3119 0.6086 0.6492; neighbours 2 W at 1.79–2.06 Å
Volume 62.2 Å³ per formula unit, formation energy -823 kJ/mol

* * *

## Crystal structures (±0.05 eV per atom)

MoMn2Ga
Space group I4/mmm (No. 139), 8 atoms in the conventional cell
Cell: a = 3.914 Å, c = 7.009 Å
Mn ×4 at 0.0000 0.5000 0.2500; neighbours 4 Mo at 2.63 Å, 4 Ga at 2.63 Å, 6 Mn at 2.77–3.50 Å
Ga ×2 at 0.5000 0.5000 0.5000; neighbours 8 Mn at 2.63 Å, 4 Mo at 2.77 Å
Mo ×2 at 0.0000 0.0000 0.5000; neighbours 8 Mn at 2.63 Å, 4 Ga at 2.77 Å
Volume 53.7 Å³ per formula unit, formation energy -0.23 eV per formula unit

Eu3V2O7
Space group I4/mmm (No. 139), 24 atoms in the conventional cell
Cell: a = 3.832 Å, c = 19.781 Å
Eu ×4 at 0.0000 0.0000 0.3176; neighbours 9 O at 2.25–2.74 Å
Eu ×2 at 0.0000 0.0000 0.5000; neighbours 12 O at 2.71–2.81 Å
V ×4 at 0.0000 0.0000 0.0987; neighbours 6 O at 1.92–2.08 Å
O ×8 at 0.0000 0.5000 0.1037; neighbours 2 V at 1.92 Å, 4 Eu at 2.47–2.81 Å
O ×4 at 0.0000 0.0000 0.2040; neighbours 1 V at 2.08 Å, 5 Eu at 2.25–2.74 Å
O ×2 at 0.5000 0.5000 0.5000; neighbours 2 V at 1.95 Å, 4 Eu at 2.71 Å
Volume 145.2 Å³ per formula unit, formation energy -36.88 eV per formula unit

SrNbO3
Space group Pnma (No. 62), 20 atoms in the conventional cell
Cell: a = 5.663 Å, b = 8.024 Å, c = 5.679 Å
Sr ×4 at 0.5128 0.7500 0.4987; neighbours 12 O at 2.62–3.11 Å
Nb ×4 at 0.5000 0.5000 0.0000; neighbours 6 O at 2.02 Å
O ×8 at 0.2287 0.4796 0.7714; neighbours 2 Nb at 2.02 Å, 4 Sr at 2.63–3.11 Å
O ×4 at 0.0037 0.2500 0.4600; neighbours 2 Nb at 2.02 Å, 4 Sr at 2.62–3.06 Å
Volume 64.5 Å³ per formula unit, formation energy -15.53 eV per formula unit